# Relaxed crystal structures (computed, ±0.03 eV/atom)

Pb3V2O8
Space group C2 (No. 5), 26 atoms in the conventional cell
Cell: a = 9.314 Å, b = 6.203 Å, c = 7.443 Å, β = 116.65 °
V ×4 at 0.9076 0.4954 0.7039; neighbours 4 O at 1.71–1.74 Å
Pb ×4 at 0.2788 0.4469 0.8834; neighbours 7 O at 2.38–3.02 Å
Pb ×2 at 0.0000 0.9931 0.5000; neighbours 8 O at 2.42–2.78 Å
O ×4 at 0.7731 0.4454 0.4604; neighbours 1 V at 1.71 Å, 2 Pb at 2.38–2.71 Å
O ×4 at 0.7967 0.5521 0.8294; neighbours 1 V at 1.71 Å, 3 Pb at 2.50–2.78 Å
O ×4 at 0.0434 0.7020 0.7354; neighbours 1 V at 1.74 Å, 3 Pb at 2.42–2.98 Å
O ×4 at 0.9712 0.2734 0.2011; neighbours 1 V at 1.72 Å, 3 Pb at 2.38–3.02 Å
Volume 192.2 Å³ per formula unit, formation energy -1.907 eV/atom

YBiO3
Space group P6_3/mmc (No. 194), 10 atoms in the conventional cell
Cell: a = 3.780 Å, c = 13.016 Å
Y ×2 at 0.0000 0.0000 0.0000; neighbours 6 O at 2.37 Å
Bi ×2 at 0.3333 0.6667 0.2500; neighbours 5 O at 2.18–2.32 Å
O ×4 at 0.6667 0.3333 0.9285; neighbours 1 Bi at 2.32 Å, 3 Y at 2.37 Å
O ×2 at 0.0000 0.0000 0.7500; neighbours 3 Bi at 2.18 Å
Volume 80.5 Å³ per formula unit, formation energy -2.386 eV/atom
Same arrangement of atoms: MnAlO3, CuAlO3, InGaO3, NiAlO3

ZrMo2Se8Cl14O2
Space group P2_1/c (No. 14), 54 atoms in the conventional cell
Cell: a = 13.255 Å, b = 7.037 Å, c = 15.205 Å, β = 105.26 °
Zr ×2 at 0.0000 0.0000 0.0000; neighbours 6 Cl at 2.43–2.48 Å
Mo ×4 at 0.5549 0.2954 0.0946; neighbours 1 O at 1.65 Å, 5 Cl at 2.32–2.81 Å
Se ×4 at 0.1524 0.6261 0.2192; neighbours 2 Se at 2.29 Å
Se ×4 at 0.2580 0.4999 0.1364; neighbours 2 Se at 2.29 Å
Se ×4 at 0.2906 0.2587 0.7321; neighbours 2 Se at 2.30 Å
Se ×4 at 0.8158 0.8683 0.1850; neighbours 2 Se at 2.30 Å
Cl ×4 at 0.4472 0.8718 0.2573; neighbours 1 Mo at 2.32 Å
Cl ×4 at 0.5283 0.3352 0.9339; neighbours 2 Mo at 2.39–2.81 Å
Cl ×4 at 0.6242 0.7898 0.9367; neighbours 1 Mo at 2.37 Å
Cl ×4 at 0.9893 0.3700 0.6486; neighbours 1 Zr at 2.48 Å
Cl ×4 at 0.8188 0.1091 0.9299; neighbours 1 Zr at 2.48 Å
Cl ×4 at 0.2827 0.9598 0.3838; neighbours 1 Mo at 2.39 Å
Cl ×4 at 0.9328 0.6974 0.0378; neighbours 1 Zr at 2.43 Å
O ×4 at 0.3971 0.9226 0.8930; neighbours 1 Mo at 1.65 Å
Volume 684.2 Å³ per formula unit, formation energy -0.951 eV/atom

Na6Ga8Si3S9O48
Space group P1 (No. 1), 222 atoms in the conventional cell
Cell: a = 8.431 Å, b = 14.641 Å, c = 21.618 Å, α = 89.76 °, β = 89.58 °, γ = 89.90 °
Na: neighbours 6 to 8 O at 2.19–2.96 Å
Ga: neighbours 5 to 6 O at 1.76–2.34 Å
Si: neighbours 4 O at 1.59–1.64 Å
S: neighbours 4 O at 1.43–1.50 Å
O: neighbours 0 to 1 Si at 1.59–1.64 Å, 0 to 1 Ga at 1.76–2.34 Å, 0 to 2 Na at 2.19–2.96 Å, 0 to 1 S at 1.43–1.50 Å
Volume 889.5 Å³ per formula unit, formation energy -2.023 eV/atom